# Relaxed crystal structures (calculated, ±3 kJ/mol per atom)

C48As2TeCl4
Space group P2_1 (No. 4), 110 atoms in the conventional cell
Cell: a = 9.109 Å, b = 16.217 Å, c = 9.973 Å, β = 97.81 °
Te ×2 at 0.3121 0.3976 0.2267; neighbours 3 C at 2.15–2.37 Å
As ×2 at 0.8004 0.6158 0.5170; neighbours 4 C at 1.91–1.92 Å
As ×2 at 0.2974 0.8868 0.0130; neighbours 4 C at 1.89–1.93 Å
C ×2 at 0.7518 0.6763 0.7948; neighbours 2 C at 1.42–1.44 Å, 1 Cl at 1.69 Å
C ×2 at 0.2430 0.8324 0.2865; neighbours 2 C at 1.42 Å, 1 Cl at 1.70 Å
C ×2 at 0.8398 0.7041 0.9172; neighbours 3 C at 1.40–1.45 Å
C ×2 at 0.3257 0.8013 0.4074; neighbours 3 C at 1.40–1.48 Å
C ×2 at 0.9691 0.7348 0.8734; neighbours 3 C at 1.37–1.48 Å
C ×2 at 0.4402 0.7560 0.3614; neighbours 3 C at 1.36–1.50 Å
C ×2 at 0.0645 0.7695 0.7944; neighbours 3 C at 1.36–1.45 Å
C ×2 at 0.5355 0.7196 0.2853; neighbours 3 C at 1.36–1.46 Å
C ×2 at 0.9623 0.7176 0.7274; neighbours 3 C at 1.36–1.48 Å
C ×2 at 0.4287 0.7652 0.2104; neighbours 3 C at 1.36–1.50 Å
C ×2 at 0.8319 0.6769 0.6820; neighbours 2 C at 1.38–1.42 Å, 1 As at 1.91 Å
C ×2 at 0.3111 0.8158 0.1680; neighbours 2 C at 1.37–1.43 Å, 1 As at 1.92 Å
C ×2 at 0.9255 0.4580 0.4702; neighbours 3 C at 1.36–1.51 Å
C ×2 at 0.4170 0.0467 0.9882; neighbours 3 C at 1.35–1.51 Å
C ×2 at 0.9334 0.3768 0.4394; neighbours 3 C at 1.36–1.46 Å
C ×2 at 0.4268 0.1257 0.9472; neighbours 3 C at 1.35–1.47 Å
C ×2 at 0.0691 0.4132 0.4618; neighbours 3 C at 1.36–1.51 Å
C ×2 at 0.5619 0.0894 0.9742; neighbours 3 C at 1.36–1.51 Å
C ×2 at 0.1835 0.4695 0.4967; neighbours 3 C at 1.39–1.48 Å
C ×2 at 0.6751 0.0334 0.0158; neighbours 3 C at 1.39–1.48 Å
C ×2 at 0.1124 0.5445 0.5226; neighbours 2 C at 1.42 Å, 1 Cl at 1.70 Å
C ×2 at 0.6027 0.9628 0.0589; neighbours 2 C at 1.42 Å, 1 Cl at 1.71 Å
C ×2 at 0.9557 0.5381 0.5086; neighbours 2 C at 1.37–1.42 Å, 1 As at 1.91 Å
C ×2 at 0.4460 0.9687 0.0376; neighbours 2 C at 1.37–1.42 Å, 1 As at 1.89 Å
C ×2 at 0.5474 0.5211 0.3712; neighbours 2 C at 1.39–1.41 Å
C ×2 at 0.9965 0.9302 0.8870; neighbours 2 C at 1.38–1.39 Å
C ×2 at 0.4143 0.4810 0.3794; neighbours 2 C at 1.39–1.45 Å, 1 Te at 2.15 Å
C ×2 at 0.8618 0.9677 0.8926; neighbours 2 C at 1.38–1.44 Å, 1 Te at 2.17 Å
C ×2 at 0.3466 0.4694 0.5014; neighbours 3 C at 1.38–1.48 Å
C ×2 at 0.8321 0.0259 0.9945; neighbours 3 C at 1.39–1.48 Å
C ×2 at 0.4447 0.4835 0.6179; neighbours 2 C at 1.27–1.38 Å
C ×2 at 0.9608 0.0501 0.0752; neighbours 2 C at 1.28–1.39 Å
C ×2 at 0.5674 0.5184 0.6053; neighbours 2 C at 1.27–1.38 Å
C ×2 at 0.0854 0.0154 0.0642; neighbours 2 C at 1.28–1.39 Å
C ×2 at 0.6286 0.5468 0.4953; neighbours 2 C at 1.38–1.41 Å, 1 As at 1.91 Å
C ×2 at 0.1186 0.9514 0.9807; neighbours 2 C at 1.39 Å, 1 As at 1.93 Å
C ×2 at 0.9317 0.6886 0.2896; neighbours 2 C at 1.25–1.39 Å
C ×2 at 0.4449 0.8444 0.7717; neighbours 2 C at 1.32–1.40 Å, 1 Te at 2.37 Å
C ×2 at 0.9338 0.7016 0.1663; neighbours 2 C at 1.25–1.40 Å
C ×2 at 0.4461 0.8220 0.6442; neighbours 2 C at 1.32–1.40 Å
C ×2 at 0.8184 0.6973 0.0586; neighbours 3 C at 1.40–1.45 Å
C ×2 at 0.3165 0.8147 0.5526; neighbours 3 C at 1.40–1.48 Å
C ×2 at 0.6862 0.6830 0.1162; neighbours 3 C at 1.42–1.47 Å
C ×2 at 0.1872 0.8217 0.6152; neighbours 3 C at 1.41–1.46 Å
C ×2 at 0.6790 0.6884 0.2588; neighbours 3 C at 1.41–1.46 Å
C ×2 at 0.1938 0.8121 0.7589; neighbours 3 C at 1.41–1.45 Å
C ×2 at 0.8072 0.6791 0.3548; neighbours 2 C at 1.39–1.41 Å, 1 As at 1.92 Å
C ×2 at 0.3246 0.8349 0.8439; neighbours 2 C at 1.40 Å, 1 As at 1.93 Å
Cl ×2 at 0.0754 0.8800 0.2673; neighbours 1 C at 1.70 Å
Cl ×2 at 0.5661 0.6614 0.7720; neighbours 1 C at 1.69 Å
Cl ×2 at 0.2042 0.6348 0.5598; neighbours 1 C at 1.70 Å
Cl ×2 at 0.6963 0.8786 0.1286; neighbours 1 C at 1.71 Å
Volume 729.7 Å³ per formula unit, formation energy 5352 kJ/mol

CeSe2
Space group P2_1/c (No. 14), 12 atoms in the conventional cell
Cell: a = 6.547 Å, b = 7.202 Å, c = 6.792 Å, β = 98.80 °
Ce ×4 at 0.7097 0.5582 0.3019; neighbours 7 Se at 2.82–2.92 Å
Se ×4 at 0.9032 0.8905 0.2121; neighbours 3 Ce at 2.82–2.90 Å
Se ×4 at 0.5859 0.2692 0.0066; neighbours 4 Ce at 2.91 Å
Volume 79.1 Å³ per formula unit, formation energy -497 kJ/mol